Crystal structures of Mg6AlCO8 (computed, from a machine-learned potential, ±2 kcal/mol)

1) Amm2, 149.9 Å³ per formula unit, energy above the lowest 24.1 kcal/mol; a = 9.079 Å, b = 5.798 Å, c = 5.694 Å
   Mg: 4 to 6 O at 1.99–2.47 Å
   Al: 4 O at 1.80–1.99 Å
   C: 2 O at 1.39 Å
   O: 0 to 1 Al at 1.80–1.99 Å, 2 to 6 Mg at 1.99–2.47 Å, 0 to 1 C at 1.39 Å

2) Amm2, 146.1 Å³ per formula unit, energy above the lowest 0.0 kcal/mol; a = 8.808 Å, b = 5.818 Å, c = 5.701 Å
   Mg: 6 O at 2.02–2.29 Å
   Al: 6 O at 1.78–2.05 Å
   C: 2 O at 1.44 Å
   O: 0 to 2 Al at 1.78–2.05 Å, 4 to 6 Mg at 2.02–2.29 Å, 0 to 1 C at 1.44 Å

Relaxed crystal structures (±1.2 kcal/mol per atom)

### Ta12CoAl4C
Space group P1 (No. 1), 36 atoms in the conventional cell
Cell: a = 7.261 Å, b = 8.567 Å, c = 9.937 Å, α = 75.41 °, β = 83.14 °, γ = 89.15 °
Ta ×1; neighbours 5 Al at 2.67–3.37 Å, 1 Co at 2.71 Å, 9 Ta at 2.73–3.84 Å
Ta ×1; neighbours 1 Co at 2.51 Å, 10 Ta at 2.78–3.40 Å, 3 Al at 2.81–3.22 Å
Ta ×1; neighbours 3 Al at 2.79–3.19 Å, 11 Ta at 2.80–3.67 Å, 1 Co at 3.44 Å
Ta ×1; neighbours 1 C at 2.05 Å, 3 Al at 2.66–2.97 Å, 11 Ta at 2.80–4.09 Å, 1 Co at 3.20 Å
Ta ×1; neighbours 1 C at 2.26 Å, 12 Ta at 2.78–3.46 Å, 1 Al at 2.99 Å
Ta ×1; neighbours 5 Al at 2.61–3.58 Å, 1 Co at 2.62 Å, 10 Ta at 2.78–4.19 Å
Ta ×1; neighbours 1 Co at 2.59 Å, 3 Al at 2.62–2.94 Å, 10 Ta at 2.81–3.70 Å
Ta ×1; neighbours 2 Al at 2.79–2.97 Å, 12 Ta at 2.83–3.69 Å
Ta ×1; neighbours 1 C at 2.16 Å, 3 Al at 2.77–2.94 Å, 11 Ta at 2.83–3.84 Å
Ta ×1; neighbours 1 C at 2.20 Å, 1 Co at 2.53 Å, 3 Al at 2.86–2.92 Å, 10 Ta at 2.92–3.42 Å
Ta ×1; neighbours 1 C at 2.05 Å, 13 Ta at 2.76–4.20 Å, 2 Al at 2.76–3.19 Å
Ta ×1; neighbours 1 C at 2.10 Å, 13 Ta at 2.73–4.15 Å, 1 Al at 3.31 Å
Ta ×1; neighbours 11 Ta at 2.74–3.70 Å, 3 Al at 2.86–3.32 Å, 1 Co at 2.98 Å
Ta ×1; neighbours 1 C at 2.25 Å, 13 Ta at 2.82–3.55 Å, 1 Al at 3.46 Å
Ta ×1; neighbours 1 C at 2.18 Å, 13 Ta at 2.88–4.19 Å, 2 Al at 2.98–3.14 Å
Ta ×1; neighbours 3 Al at 2.62–2.85 Å, 10 Ta at 2.77–3.67 Å, 1 Co at 2.97 Å
Ta ×1; neighbours 1 C at 2.21 Å, 9 Ta at 2.78–3.63 Å, 4 Al at 2.92–3.04 Å, 1 Co at 3.16 Å
Ta ×1; neighbours 1 C at 2.07 Å, 4 Al at 2.68–3.01 Å, 11 Ta at 2.75–4.20 Å, 1 Co at 3.31 Å
Ta ×1; neighbours 3 Al at 2.68–2.77 Å, 10 Ta at 2.74–3.63 Å
Ta ×1; neighbours 11 Ta at 2.75–3.70 Å, 2 Al at 2.77–2.90 Å
Ta ×1; neighbours 1 C at 2.22 Å, 4 Al at 2.69–3.33 Å, 10 Ta at 2.85–3.81 Å, 2 Co at 3.62–3.72 Å
Ta ×1; neighbours 9 Ta at 2.73–3.38 Å, 4 Al at 2.87–3.02 Å, 1 Co at 2.97 Å
Ta ×1; neighbours 1 C at 2.21 Å, 3 Al at 2.80–3.20 Å, 11 Ta at 2.81–3.69 Å
Ta ×1; neighbours 4 Al at 2.66–3.48 Å, 10 Ta at 2.73–3.41 Å
Al ×1; neighbours 1 Co at 2.71 Å, 9 Ta at 2.76–3.48 Å, 2 Al at 2.80–2.90 Å
Al ×1; neighbours 1 Co at 2.25 Å, 9 Ta at 2.61–3.28 Å, 1 Al at 2.91 Å
Al ×1; neighbours 1 Co at 2.28 Å, 7 Ta at 2.62–3.18 Å, 2 Al at 2.72–2.80 Å
Al ×1; neighbours 1 Co at 2.28 Å, 9 Ta at 2.67–3.58 Å, 1 Al at 2.91 Å
Al ×1; neighbours 1 Co at 2.62 Å, 10 Ta at 2.77–3.20 Å, 1 Al at 2.90 Å
Al ×1; neighbours 1 Co at 2.48 Å, 10 Ta at 2.71–3.46 Å, 1 Al at 2.74 Å
Al ×1; neighbours 2 Co at 2.25–3.15 Å, 7 Ta at 2.62–3.06 Å, 2 Al at 2.72–2.74 Å
Al ×1; neighbours 1 Co at 2.58 Å, 10 Ta at 2.76–3.32 Å
Co ×1; neighbours 4 Al at 2.25–2.62 Å, 6 Ta at 2.53–3.62 Å
Co ×1; neighbours 5 Al at 2.25–3.15 Å, 8 Ta at 2.51–3.72 Å
C ×1; neighbours 6 Ta at 2.07–2.26 Å
C ×1; neighbours 6 Ta at 2.05–2.25 Å
Volume 296.9 Å³ per formula unit, formation energy -47 kcal/mol

### Cr2AlC
Space group P6_3/mmc (No. 194), 8 atoms in the conventional cell
Cell: a = 2.854 Å, c = 12.705 Å
Al ×2; neighbours 6 Cr at 2.66 Å, 6 Al at 2.85 Å
Cr ×4; neighbours 3 C at 1.97 Å, 3 Al at 2.66 Å, 9 Cr at 2.72–2.85 Å
C ×2; neighbours 6 Cr at 1.97 Å
Volume 44.8 Å³ per formula unit, formation energy -16 kcal/mol

### Cr4AlGaC2
Space group P-6m2 (No. 187), 8 atoms in the conventional cell
Cell: a = 2.866 Å, c = 12.602 Å
Al ×1; neighbours 6 Cr at 2.67 Å, 6 Al at 2.87 Å
Cr ×2; neighbours 3 C at 1.97 Å, 3 Ga at 2.64 Å, 9 Cr at 2.71–2.87 Å
Cr ×2; neighbours 3 C at 1.97 Å, 3 Al at 2.67 Å, 9 Cr at 2.71–2.87 Å
Ga ×1; neighbours 6 Cr at 2.64 Å, 6 Ga at 2.87 Å
C ×2; neighbours 6 Cr at 1.97 Å
Volume 89.7 Å³ per formula unit, formation energy -31 kcal/mol

### DyAl3C3
Space group P6_3/mmc (No. 194), 14 atoms in the conventional cell
Cell: a = 3.411 Å, c = 17.217 Å
Dy ×2; neighbours 6 C at 2.54 Å, 6 Al at 3.03 Å, 6 Dy at 3.41 Å
Al ×4; neighbours 4 C at 2.00–2.09 Å, 3 Al at 2.81 Å, 3 Dy at 3.03 Å
Al ×2; neighbours 3 C at 1.97 Å, 6 Al at 2.81 Å
C ×4; neighbours 3 Al at 2.09 Å, 3 Dy at 2.54 Å
C ×2; neighbours 5 Al at 1.97–2.00 Å
Volume 86.8 Å³ per formula unit, formation energy -78 kcal/mol

### Er3AlC
Space group Pm-3m (No. 221), 5 atoms in the conventional cell
Cell: a = 4.796 Å
Er ×3; neighbours 2 C at 2.40 Å, 8 Er at 3.39 Å, 4 Al at 3.39 Å
Al ×1; neighbours 12 Er at 3.39 Å
C ×1; neighbours 6 Er at 2.40 Å
Volume 110.3 Å³ per formula unit, formation energy -61 kcal/mol

### ErAl3C3
Space group P6_3/mmc (No. 194), 14 atoms in the conventional cell
Cell: a = 3.399 Å, c = 17.128 Å
Er ×2; neighbours 6 C at 2.51 Å, 6 Al at 3.01 Å, 6 Er at 3.40 Å
Al ×4; neighbours 4 C at 2.01–2.09 Å, 3 Al at 2.81 Å, 3 Er at 3.01 Å
Al ×2; neighbours 3 C at 1.96 Å, 6 Al at 2.81 Å
C ×4; neighbours 3 Al at 2.09 Å, 3 Er at 2.51 Å
C ×2; neighbours 5 Al at 1.96–2.01 Å
Volume 85.7 Å³ per formula unit, formation energy -82 kcal/mol

### AlH18C3N9F6
Space group Pa-3 (No. 205), 296 atoms in the conventional cell
Cell: a = 13.824 Å
H ×24; neighbours 1 N at 1.01 Å
H ×24; neighbours 1 N at 1.01 Å
H ×24; neighbours 1 N at 1.01 Å
H ×24; neighbours 1 N at 1.01 Å
H ×24; neighbours 1 N at 1.01 Å
H ×24; neighbours 1 N at 1.01 Å
C ×24; neighbours 3 N at 1.33 Å
N ×24; neighbours 2 H at 1.01 Å, 1 C at 1.33 Å
N ×24; neighbours 2 H at 1.01 Å, 1 C at 1.33 Å
N ×24; neighbours 2 H at 1.01 Å, 1 C at 1.33 Å
F ×24; neighbours 1 Al at 1.82 Å
F ×24; neighbours 1 Al at 1.82 Å
Al ×4; neighbours 6 F at 1.82 Å
Al ×4; neighbours 6 F at 1.82 Å
Volume 330.2 Å³ per formula unit, formation energy -795 kcal/mol

### Al3H36C12N3F4
Space group P2 (No. 3), 58 atoms in the conventional cell
Cell: a = 8.077 Å, b = 6.589 Å, c = 12.075 Å, β = 109.44 °
Al ×2; neighbours 1 F at 1.74 Å
Al ×1; neighbours 2 F at 1.73 Å
H ×2; neighbours 1 C at 1.09 Å
H ×2; neighbours 1 C at 1.09 Å
H ×2; neighbours 1 C at 1.09 Å
H ×2; neighbours 1 C at 1.09 Å
H ×2; neighbours 1 C at 1.09 Å
H ×2; neighbours 1 C at 1.09 Å
H ×2; neighbours 1 C at 1.09 Å
H ×2; neighbours 1 C at 1.09 Å
H ×2; neighbours 1 C at 1.09 Å
H ×2; neighbours 1 C at 1.09 Å
H ×2; neighbours 1 C at 1.09 Å
H ×2; neighbours 1 C at 1.09 Å
H ×2; neighbours 1 C at 1.09 Å
H ×2; neighbours 1 C at 1.09 Å
H ×2; neighbours 1 C at 1.09 Å
H ×2; neighbours 1 C at 1.09 Å
H ×2; neighbours 1 C at 1.09 Å
H ×2; neighbours 1 C at 1.09 Å
C ×2; neighbours 3 H at 1.09 Å, 1 N at 1.49 Å
C ×2; neighbours 3 H at 1.09 Å, 1 N at 1.48 Å
C ×2; neighbours 3 H at 1.09 Å, 1 N at 1.49 Å
C ×2; neighbours 3 H at 1.09 Å, 1 N at 1.49 Å
C ×2; neighbours 3 H at 1.09 Å, 1 N at 1.49 Å
C ×2; neighbours 3 H at 1.09 Å, 1 N at 1.49 Å
N ×2; neighbours 4 C at 1.48 Å
N ×1; neighbours 4 C at 1.49 Å
F ×2; neighbours 1 Al at 1.74 Å
F ×2; neighbours 1 Al at 1.73 Å
Volume 606.0 Å³ per formula unit, formation energy -400 kcal/mol

Crystal structures of Al2CO (±3 kJ/mol)

1) Pna2_1, 44.1 Å³ per formula unit, relative energy 0.0 kJ/mol
   Al: 2 C at 1.92 Å, 2 O at 1.94–1.99 Å
   Al: 2 C at 1.89–1.91 Å, 2 O at 1.92 Å
   C: 4 Al at 1.89–1.93 Å
   O: 4 Al at 1.92–1.99 Å
2) P-6m2, 41.4 Å³ per formula unit, relative energy 26.3 kJ/mol
   Al: 3 O at 1.98 Å, 2 C at 2.03 Å
   Al: 3 C at 1.98 Å, 2 O at 2.03 Å
   C: 5 Al at 1.98–2.03 Å
   O: 5 Al at 1.98–2.03 Å

Relaxed crystal structures (±0.05 eV/atom)

### Al4H11C3P4NO18
Space group P-1 (No. 2), 82 atoms in the conventional cell
Cell: a = 9.514 Å, b = 9.672 Å, c = 10.551 Å, α = 74.95 °, β = 73.86 °, γ = 88.97 °
Al ×2 at 0.2054 0.7701 0.1666
Al ×2 at 0.7742 0.5087 0.0743
Al ×2 at 0.0432 0.8194 0.6597
Al ×2 at 0.5064 0.0193 0.1332
P ×2 at 0.9737 0.5009 0.7888
P ×2 at 0.5224 0.7233 0.0924
P ×2 at 0.2046 0.9704 0.3519
P ×2 at 0.7776 0.1827 0.1344
H ×2 at 0.2901 0.0243 0.0437
H ×2 at 0.4659 0.3166 0.2192
H ×2 at 0.2906 0.2775 0.2964
H ×2 at 0.3543 0.4488 0.2328
H ×2 at 0.4958 0.4254 0.3884
H ×2 at 0.2440 0.5118 0.4510
H ×2 at 0.1706 0.3330 0.5251
H ×2 at 0.2851 0.4058 0.5993
H ×2 at 0.5283 0.1604 0.4223
H ×2 at 0.4645 0.2058 0.5801
H ×2 at 0.3422 0.1259 0.5185
C ×2 at 0.4015 0.3498 0.4166
C ×2 at 0.2673 0.4042 0.5020
C ×2 at 0.4369 0.2016 0.4876
N ×2 at 0.3761 0.3481 0.2827
O ×2 at 0.5625 0.8296 0.1620
O ×2 at 0.6120 0.5909 0.1138
O ×2 at 0.8527 0.1934 0.9837
O ×2 at 0.0995 0.4497 0.8493
O ×2 at 0.9214 0.3849 0.7381
O ×2 at 0.3615 0.6656 0.1617
O ×2 at 0.3679 0.9988 0.2965
O ×2 at 0.1657 0.9051 0.5060
O ×2 at 0.3607 0.9521 0.0553
O ×2 at 0.5466 0.7914 0.9393
O ×2 at 0.1435 0.8705 0.2869
O ×2 at 0.7172 0.3286 0.1484
O ×2 at 0.8954 0.1498 0.2097
O ×2 at 0.0244 0.6370 0.6715
O ×2 at 0.8480 0.5418 0.8983
O ×2 at 0.6522 0.0712 0.1956
O ×2 at 0.1315 0.1153 0.3261
O ×2 at 0.8434 0.8274 0.9779
Volume 449.6 Å³ per formula unit, formation energy -1.862 eV/atom

### Pr6RuBr10
Space group P-1 (No. 2), 17 atoms in the conventional cell
Cell: a = 7.530 Å, b = 9.213 Å, c = 9.272 Å, α = 109.55 °, β = 107.47 °, γ = 97.10 °
Pr ×2 at 0.8763 0.2471 0.9565
Pr ×2 at 0.3927 0.1992 0.1563
Pr ×2 at 0.9802 0.0983 0.3051
Ru ×1 at 0.0000 0.0000 0.0000
Br ×2 at 0.8197 0.3720 0.2770
Br ×2 at 0.3809 0.2824 0.4808
Br ×2 at 0.7318 0.5364 0.9189
Br ×2 at 0.4461 0.0851 0.8216
Br ×2 at 0.0947 0.8221 0.3715
Volume 560.0 Å³ per formula unit, formation energy -1.764 eV/atom

### Na14In4Ga4Si7S5O48
Space group P1 (No. 1), 246 atoms in the conventional cell
Cell: a = 8.871 Å, b = 15.387 Å, c = 21.732 Å, α = 90.39 °, β = 90.10 °, γ = 90.19 °
Na: neighbours 6 to 9 O at 2.23–3.04 Å
In: neighbours 6 O at 2.00–2.49 Å
Ga: neighbours 5 to 6 O at 1.82–2.27 Å
Si: neighbours 4 O at 1.60–1.67 Å
S: neighbours 4 O at 1.45–1.49 Å
O: neighbours 0 to 1 Si at 1.60–1.67 Å, 0 to 1 Ga at 1.82–2.27 Å, 0 to 4 Na at 2.23–3.04 Å, 0 to 1 S at 1.45–1.49 Å, 0 to 1 In at 2.00–2.49 Å
Volume 988.8 Å³ per formula unit, formation energy -2.279 eV/atom

Crystal structures of AlH14C4NOF4 (±16 kJ/mol)

a) P-1, 231.6 Å³ per formula unit, energy above the lowest 0.0 kJ/mol
   Al: 4 F at 1.70–1.96 Å, 1 O at 1.73 Å
   H: 0 to 1 C at 1.09 Å, 0 to 1 F at 0.96 Å, 0 to 1 O at 0.96 Å
   C: 3 H at 1.09 Å, 1 N at 1.49 Å
   N: 4 C at 1.49 Å
   O: 1 H at 0.96 Å, 1 Al at 1.73 Å
   F: 0 to 2 Al at 1.70–1.96 Å, 0 to 1 H at 0.96 Å

b) P-1, 225.3 Å³ per formula unit, energy above the lowest 259.6 kJ/mol
   Al: 4 F at 1.71–2.02 Å, 1 O at 1.73 Å
   H: 0 to 1 C at 1.08 Å, 0 to 1 F at 0.95 Å, 0 to 1 O at 0.96 Å
   C: 2 to 3 H at 1.08 Å, 1 N at 1.45–1.50 Å
   N: 4 C at 1.45–1.50 Å
   O: 1 H at 0.96 Å, 1 Al at 1.73 Å
   F: 0 to 1 H at 0.95 Å, 0 to 2 Al at 1.71–2.02 Å